# Crystal structure (computed, ±0.05 eV/atom)

### HoCoC
Space group P4/mmm (No. 123), 3 atoms in the conventional cell
Cell: a = 3.508 Å, c = 3.633 Å
Ho ×1 at 0.5000 0.5000 0.0000; neighbours 4 C at 2.48 Å, 8 Co at 3.07 Å, 6 Ho at 3.51–3.63 Å
Co ×1 at 0.0000 0.0000 0.5000; neighbours 2 C at 1.82 Å, 8 Ho at 3.07 Å
C ×1 at 0.0000 0.0000 0.0000; neighbours 2 Co at 1.82 Å, 4 Ho at 2.48 Å
Volume 44.7 Å³ per formula unit, formation energy −0.333 eV/atom


# Crystal structures

### HoCoC2
Space group Amm2 (No. 38), 8 atoms in the conventional cell
Cell: a = 3.481 Å, b = 4.495 Å, c = 6.002 Å
Ho ×2 at 0.0000 0.0000 0.9991
Co ×2 at 0.5000 0.0000 0.6141
C ×4 at 0.5000 0.1529 0.3059
Volume 47.0 Å³ per formula unit, formation energy -0.410 eV/atom

### Co3InC12O12
Space group P2_1/c (No. 14), 112 atoms in the conventional cell
Cell: a = 16.287 Å, b = 6.559 Å, c = 19.095 Å, β = 117.44 °
In ×4 at 0.7685 0.8554 0.7834
Co ×4 at 0.0657 0.2894 0.1444
Co ×4 at 0.6748 0.7087 0.1328
Co ×4 at 0.6858 0.4914 0.3591
C ×4 at 0.3222 0.5639 0.8687
C ×4 at 0.2285 0.3303 0.3730
C ×4 at 0.4097 0.5550 0.7373
C ×4 at 0.8760 0.0162 0.3059
C ×4 at 0.9325 0.7687 0.9473
C ×4 at 0.4108 0.2619 0.9685
C ×4 at 0.6172 0.8633 0.1733
C ×4 at 0.0510 0.6135 0.8944
C ×4 at 0.3663 0.6275 0.5858
C ×4 at 0.0470 0.0881 0.1985
C ×4 at 0.6942 0.7522 0.8947
C ×4 at 0.2114 0.8415 0.0979
O ×4 at 0.8418 0.3344 0.7749
O ×4 at 0.3983 0.7046 0.5509
O ×4 at 0.1461 0.7558 0.5658
O ×4 at 0.1244 0.9450 0.4158
O ×4 at 0.4731 0.9169 0.2965
O ×4 at 0.0663 0.3019 0.4935
O ×4 at 0.6770 0.2374 0.6253
O ×4 at 0.3010 0.4076 0.0796
O ×4 at 0.9701 0.4656 0.2676
O ×4 at 0.8284 0.9111 0.1187
O ×4 at 0.5781 0.9656 0.1966
O ×4 at 0.5344 0.7428 0.4676
Volume 452.6 Å³ per formula unit, formation energy -0.732 eV/atom

### K2CoC4N4S4O3
Space group P2_12_12 (No. 18), 36 atoms in the conventional cell
Cell: a = 11.684 Å, b = 14.307 Å, c = 3.850 Å
K ×4 at 0.3917 0.1972 0.6674
Co ×2 at 0.0000 0.5000 0.8376
C ×4 at 0.1081 0.2986 0.9205
C ×4 at 0.1820 0.9714 0.5171
S ×4 at 0.1650 0.2062 0.0946
S ×4 at 0.0733 0.9202 0.7116
N ×4 at 0.0599 0.3631 0.7985
N ×4 at 0.2562 0.0100 0.3766
O ×4 at 0.3334 0.0558 0.2234
O ×2 at 0.0000 0.5000 0.2879
Volume 321.8 Å³ per formula unit, formation energy -0.061 eV/atom

### K2CoC4N4S4O3
Space group P2_1 (No. 4), 36 atoms in the conventional cell
Cell: a = 5.009 Å, b = 11.455 Å, c = 12.566 Å, β = 96.81 °
K ×2 at 0.5916 0.2412 0.5372
K ×2 at 0.5085 0.7367 0.9827
Co ×2 at 0.3032 0.5092 0.2515
C ×2 at 0.7745 0.4909 0.4396
C ×2 at 0.6050 0.4826 0.0497
C ×2 at 0.1021 0.2126 0.7514
C ×2 at 0.0766 0.7969 0.7309
S ×2 at 0.0360 0.4550 0.5324
S ×2 at 0.0042 0.5528 0.8615
S ×2 at 0.3467 0.3061 0.7714
S ×2 at 0.3026 0.6958 0.7213
N ×2 at 0.5852 0.5073 0.3775
N ×2 at 0.4797 0.5007 0.1209
N ×2 at 0.9243 0.1451 0.7361
N ×2 at 0.9172 0.8693 0.7416
O ×2 at 0.0877 0.3240 0.5122
O ×2 at 0.9839 0.6519 0.9319
O ×2 at 0.7651 0.5223 0.7931
Volume 358.0 Å³ per formula unit, formation energy -0.331 eV/atom

### K2CoC4N4S4O3
Space group P2_1 (No. 4), 36 atoms in the conventional cell
Cell: a = 3.979 Å, b = 10.922 Å, c = 16.014 Å, β = 92.79 °
K ×2 at 0.7030 0.1366 0.3195
K ×2 at 0.7264 0.9298 0.1440
Co ×2 at 0.1721 0.9927 0.7099
C ×2 at 0.5002 0.8663 0.5606
C ×2 at 0.5905 0.0979 0.8637
C ×2 at 0.8303 0.7875 0.8051
C ×2 at 0.8950 0.2510 0.6633
S ×2 at 0.6699 0.7510 0.5058
S ×2 at 0.7985 0.1688 0.9438
S ×2 at 0.6695 0.7028 0.8753
S ×2 at 0.8218 0.4000 0.6408
N ×2 at 0.3933 0.9321 0.6105
N ×2 at 0.4469 0.0539 0.8058
N ×2 at 0.9433 0.8500 0.7531
N ×2 at 0.9493 0.1478 0.6772
O ×2 at 0.7732 0.4653 0.7267
O ×2 at 0.2115 0.1603 0.4244
O ×2 at 0.2120 0.8063 0.0805
Volume 347.5 Å³ per formula unit, formation energy -0.231 eV/atom

### K3CoC6O14
Space group C2/c (No. 15), 192 atoms in the conventional cell
Cell: a = 22.526 Å, b = 11.067 Å, c = 12.072 Å, β = 113.91 °
K ×4 at 0.0000 0.0812 0.2500
K ×4 at 0.0000 0.6720 0.2500
K ×8 at 0.2737 0.0469 0.1206
K ×8 at 0.3950 0.2136 0.4644
Co ×8 at 0.1191 0.2302 0.1793
C ×8 at 0.0957 0.4647 0.1903
C ×8 at 0.0290 0.4020 0.1386
C ×8 at 0.0864 0.1386 0.9600
C ×8 at 0.0779 0.0368 0.0400
C ×8 at 0.2283 0.1374 0.3443
C ×8 at 0.1828 0.1625 0.4086
O ×8 at 0.1439 0.3947 0.2098
O ×8 at 0.0325 0.2865 0.1307
O ×8 at 0.1099 0.2375 0.0174
O ×8 at 0.0913 0.0696 0.1496
O ×8 at 0.2061 0.1743 0.2337
O ×8 at 0.1289 0.2135 0.3417
O ×8 at 0.1002 0.5742 0.2123
O ×8 at 0.4786 0.9603 0.1096
O ×8 at 0.0710 0.1231 0.8514
O ×8 at 0.0599 0.9360 0.9989
O ×8 at 0.2806 0.0868 0.3981
O ×8 at 0.1993 0.1367 0.5159
O ×8 at 0.3080 0.3592 0.2254
O ×8 at 0.2869 0.3242 0.1221
Volume 343.9 Å³ per formula unit, formation energy -1.414 eV/atom

### KCoC4O4
Space group C2/c (No. 15), 80 atoms in the conventional cell
Cell: a = 21.063 Å, b = 5.808 Å, c = 13.684 Å, β = 125.18 °
K ×8 at 0.3222 0.5655 0.9337
Co ×8 at 0.3780 0.8065 0.7455
C ×8 at 0.1468 0.4897 0.1876
C ×8 at 0.5319 0.6718 0.6458
C ×8 at 0.3959 0.9817 0.6577
C ×8 at 0.1868 0.9191 0.3407
O ×8 at 0.2260 0.0722 0.3999
O ×8 at 0.4730 0.5855 0.5782
O ×8 at 0.1628 0.3417 0.1483
O ×8 at 0.9077 0.4000 0.1029
Volume 171.0 Å³ per formula unit, formation energy -0.907 eV/atom

### K6Co2C12O31
Space group P-1 (No. 2), 102 atoms in the conventional cell
Cell: a = 8.303 Å, b = 13.901 Å, c = 15.109 Å, α = 63.45 °, β = 76.24 °, γ = 83.78 °
K ×2 at 0.3990 0.0373 0.8970
K ×2 at 0.5678 0.8582 0.6208
K ×2 at 0.8202 0.0941 0.5562
K ×2 at 0.5892 0.3209 0.8653
K ×2 at 0.0639 0.2826 0.9657
K ×2 at 0.4568 0.5726 0.6096
Co ×2 at 0.8726 0.7296 0.7909
Co ×2 at 0.1290 0.1597 0.7318
C ×2 at 0.7025 0.5859 0.7784
C ×2 at 0.8297 0.5222 0.8439
C ×2 at 0.1796 0.7578 0.6812
C ×2 at 0.1825 0.7831 0.7706
C ×2 at 0.7164 0.9083 0.7883
C ×2 at 0.6647 0.8187 0.8968
C ×2 at 0.1855 0.0702 0.6051
C ×2 at 0.3557 0.0820 0.6249
C ×2 at 0.2657 0.3531 0.6291
C ×2 at 0.2707 0.3172 0.7409
C ×2 at 0.8338 0.1156 0.8560
C ×2 at 0.9420 0.0146 0.8966
O ×2 at 0.7089 0.6877 0.7473
O ×2 at 0.9203 0.5812 0.8576
O ×2 at 0.0350 0.7411 0.6755
O ×2 at 0.0415 0.7685 0.8327
O ×2 at 0.8094 0.8756 0.7254
O ×2 at 0.7218 0.7249 0.9080
O ×2 at 0.6082 0.5393 0.7589
O ×2 at 0.8382 0.4238 0.8767
O ×2 at 0.3082 0.7569 0.6203
O ×2 at 0.3090 0.8153 0.7766
O ×2 at 0.6681 0.0008 0.7663
O ×2 at 0.5773 0.8384 0.9643
O ×2 at 0.0622 0.1021 0.6544
O ×2 at 0.3463 0.1162 0.6917
O ×2 at 0.1794 0.2919 0.6160
O ×2 at 0.2071 0.2242 0.8014
O ×2 at 0.9081 0.1947 0.7764
O ×2 at 0.0921 0.0267 0.8456
O ×2 at 0.1763 0.0352 0.5445
O ×2 at 0.4844 0.0617 0.5762
O ×2 at 0.3419 0.4334 0.5619
O ×2 at 0.3307 0.3751 0.7670
O ×2 at 0.6896 0.1177 0.9004
O ×2 at 0.8857 0.9332 0.9714
O ×2 at 0.1917 0.4954 0.9257
O ×2 at 0.7579 0.4091 0.6410
O ×2 at 0.8959 0.4356 0.6330
O ×2 at 0.0640 0.6646 0.5167
O ×2 at 0.6198 0.2150 0.6697
O ×2 at 0.2440 0.8431 0.9352
O ×2 at 0.9226 0.6615 0.5620
Volume 757.6 Å³ per formula unit, formation energy -1.180 eV/atom